# Relaxed crystal structure (computed, from a machine-learned potential, ±3 kJ/mol per atom)

### BaSrNdMnO6
Space group F-43m (No. 216), 40 atoms in the conventional cell
Cell: a = 8.165 Å
Ba ×4 at 0.2500 0.2500 0.2500; neighbours 12 O at 2.89 Å
Sr ×4 at 0.7500 0.2500 0.2500; neighbours 12 O at 2.89 Å
Nd ×4 at 0.0000 0.0000 0.0000; neighbours 6 O at 2.18 Å
Mn ×4 at 0.0000 0.0000 0.5000; neighbours 6 O at 1.90 Å
O ×24 at 0.7332 0.0000 0.0000; neighbours 1 Mn at 1.90 Å, 1 Nd at 2.18 Å, 2 Sr at 2.89 Å, 2 Ba at 2.89 Å
Volume 136.1 Å³ per formula unit, formation energy -2696 kJ/mol
Same arrangement of atoms: KEuBiSbO6, BaLaCrMoO6, KLaFeSnO6, BaEuCrSnO6